Polymorphs of Sr2TiMoO6 (calculated, ±7 meV/atom)

A) Fm-3m, 121.0 Å³ per formula unit, energy above the lowest 0 meV/atom; a = 7.852 Å
   Sr (0.750, 0.250, 0.750): 12 O at 2.78 Å
   Ti (0.000, 0.000, 0.500): 6 O at 1.95 Å
   Mo (0.000, 0.000, 0.000): 6 O at 1.97 Å
   O (0.000, 0.000, 0.251): 1 Ti at 1.95 Å, 1 Mo at 1.97 Å, 4 Sr at 2.78 Å
B) I4/m, 121.0 Å³ per formula unit, energy above the lowest 0 meV/atom; a = 5.547 Å, c = 7.862 Å
   Sr (0.500, 0.000, 0.750): 12 O at 2.70–2.86 Å
   Ti (0.500, 0.500, 0.000): 6 O at 1.95 Å
   Mo (0.500, 0.500, 0.500): 6 O at 1.98 Å
   O (0.763, 0.734, 0.000): 1 Ti at 1.95 Å, 1 Mo at 1.98 Å, 4 Sr at 2.70–2.86 Å
   O (0.000, 0.000, 0.749): 1 Ti at 1.95 Å, 1 Mo at 1.98 Å, 4 Sr at 2.77 Å

---

Polymorphs of Sr2V2O7 (±7 kJ/mol)

1) P-1, 157.2 Å³ per formula unit, energy above the lowest 0.0 kJ/mol; a = 7.010 Å, b = 7.056 Å, c = 12.923 Å, α = 99.6 °, β = 93.7 °, γ = 90.9 °
   Sr: 8 to 10 O at 2.48–3.28 Å
   V: 4 O at 1.66–1.83 Å
   O: 1 to 2 V at 1.66–1.83 Å, 1 to 3 Sr at 2.48–3.28 Å
2) P4_1, 156.8 Å³ per formula unit, energy above the lowest 0.0 kJ/mol; a = 7.013 Å, c = 25.514 Å
   Sr: 8 to 10 O at 2.47–3.36 Å
   V: 4 O at 1.66–1.82 Å
   O: 1 to 2 V at 1.66–1.82 Å, 1 to 4 Sr at 2.47–3.36 Å

---

Polymorphs of Sr2V3O9 (±9 kJ/mol)

A) Cc, 183.1 Å³ per formula unit, relative energy 0.0 kJ/mol
   Sr: 10 to 11 O at 2.51–3.36 Å
   V: 4 to 6 O at 1.64–2.19 Å
   O: 1 to 2 V at 1.64–2.19 Å, 1 to 4 Sr at 2.51–3.36 Å

B) P1, 183.1 Å³ per formula unit, relative energy 0.0 kJ/mol
   Sr: 10 to 11 O at 2.51–3.38 Å
   V: 4 to 6 O at 1.64–2.19 Å
   O: 1 to 2 V at 1.64–2.19 Å, 1 to 4 Sr at 2.51–3.38 Å

C) P2_1/c, 183.1 Å³ per formula unit, relative energy 0.0 kJ/mol
   Sr: 10 to 11 O at 2.52–3.37 Å
   V: 4 to 6 O at 1.64–2.19 Å
   O: 1 to 2 V at 1.64–2.19 Å, 1 to 4 Sr at 2.52–3.37 Å

D) P-1, 183.1 Å³ per formula unit, relative energy 0.0 kJ/mol
   Sr: 10 to 11 O at 2.52–3.38 Å
   V: 4 to 6 O at 1.64–2.19 Å
   O: 1 to 2 V at 1.64–2.19 Å, 1 to 4 Sr at 2.52–3.38 Å

---

Polymorphs of Sr2VMoO6 (±6 kJ/mol)

A) P4/mmm, 118.4 Å³ per formula unit, relative energy 0.0 kJ/mol
   Sr: 12 O at 2.76 Å
   V: 6 O at 1.95 Å
   Mo: 6 O at 1.95 Å
   O: 2 V at 1.95 Å, 4 Sr at 2.76 Å
   O: 2 Mo at 1.95 Å, 4 Sr at 2.76 Å
   O: 1 V at 1.95 Å, 1 Mo at 1.95 Å, 4 Sr at 2.76 Å

B) P4/mbm, 118.5 Å³ per formula unit, relative energy 0.0 kJ/mol
   Sr: 12 O at 2.66–2.86 Å
   V: 6 O at 1.94 Å
   Mo: 6 O at 1.95 Å
   O: 1 V at 1.94 Å, 1 Mo at 1.96 Å, 4 Sr at 2.76 Å
   O: 2 V at 1.95 Å, 4 Sr at 2.66 Å
   O: 2 Mo at 1.95 Å, 4 Sr at 2.84–2.86 Å